## Relaxed crystal structure (computed, machine-learned potential, ±0.7 kcal/mol per atom)

### NiLa2NbO6
Space group P2_1/c (No. 14), 20 atoms in the conventional cell
Cell: a = 5.552 Å, b = 5.850 Å, c = 9.519 Å, β = 124.99 °
La ×4 at 0.2679 0.5588 0.2505; neighbours 9 O at 2.42–3.21 Å
Nb ×2 at 0.5000 0.0000 0.5000; neighbours 6 O at 1.98–2.09 Å
Ni ×2 at 0.0000 0.0000 0.0000; neighbours 6 O at 2.05–2.11 Å
O ×4 at 0.1665 0.9774 0.2554; neighbours 1 Nb at 1.98 Å, 1 Ni at 2.05 Å, 3 La at 2.43–3.21 Å
O ×4 at 0.2423 0.3013 0.0436; neighbours 1 Nb at 2.06 Å, 1 Ni at 2.11 Å, 3 La at 2.42–2.73 Å
O ×4 at 0.3501 0.7981 0.0472; neighbours 1 Nb at 2.09 Å, 1 Ni at 2.09 Å, 3 La at 2.42–2.72 Å
Volume 126.6 Å³ per formula unit, formation energy -689 kcal/mol

## Relaxed crystal structures (±0.05 eV/atom)

LiMnPO4
Space group Pc (No. 7), 28 atoms in the conventional cell
Cell: a = 8.718 Å, b = 5.084 Å, c = 8.449 Å, β = 107.94 °
Li ×2; neighbours 4 O at 1.93–2.00 Å
Li ×2; neighbours 4 O at 1.91–1.98 Å
Mn ×2; neighbours 4 O at 2.03–2.08 Å
Mn ×2; neighbours 4 O at 2.02–2.06 Å
P ×2; neighbours 4 O at 1.53 Å
P ×2; neighbours 4 O at 1.53 Å
O ×2; neighbours 1 P at 1.53 Å, 1 Li at 1.95 Å, 1 Mn at 2.04 Å
O ×2; neighbours 1 P at 1.53 Å, 1 Li at 1.94 Å, 1 Mn at 2.05 Å
O ×2; neighbours 1 P at 1.53 Å, 1 Li at 1.96 Å, 1 Mn at 2.05 Å
O ×2; neighbours 1 P at 1.54 Å, 1 Li at 1.91 Å, 1 Mn at 2.06 Å
O ×2; neighbours 1 P at 1.54 Å, 1 Li at 1.93 Å, 1 Mn at 2.08 Å
O ×2; neighbours 1 P at 1.54 Å, 1 Li at 1.98 Å, 1 Mn at 2.02 Å
O ×2; neighbours 1 P at 1.53 Å, 1 Li at 1.97 Å, 1 Mn at 2.06 Å
O ×2; neighbours 1 P at 1.53 Å, 1 Li at 2.00 Å, 1 Mn at 2.03 Å
Volume 89.1 Å³ per formula unit, formation energy -2.557 eV/atom

Sr2BN2I
Space group P2_1/m (No. 11), 24 atoms in the conventional cell
Cell: a = 10.215 Å, b = 4.205 Å, c = 13.164 Å, β = 90.61 °
Sr ×2; neighbours 3 N at 2.51 Å, 3 I at 3.49–3.59 Å
Sr ×2; neighbours 3 N at 2.48 Å, 3 I at 3.48–3.60 Å
Sr ×2; neighbours 3 N at 2.51 Å, 3 I at 3.51–3.56 Å
Sr ×2; neighbours 3 N at 2.48 Å, 3 I at 3.44–3.46 Å
B ×2; neighbours 2 N at 1.34 Å
B ×2; neighbours 2 N at 1.34 Å
I ×2; neighbours 6 Sr at 3.46–3.60 Å
I ×2; neighbours 6 Sr at 3.44–3.59 Å
N ×2; neighbours 1 B at 1.34 Å, 3 Sr at 2.50–2.52 Å
N ×2; neighbours 1 B at 1.34 Å, 3 Sr at 2.48–2.51 Å
N ×2; neighbours 1 B at 1.35 Å, 3 Sr at 2.51 Å
N ×2; neighbours 1 B at 1.34 Å, 3 Sr at 2.48 Å
Volume 141.3 Å³ per formula unit, formation energy -1.435 eV/atom

MgNd5
Space group R32 (No. 155), 18 atoms in the conventional cell
Cell: a = 6.159 Å, c = 17.112 Å
Nd ×9; neighbours 2 Mg at 3.49 Å, 12 Nd at 3.49–4.92 Å
Nd ×6; neighbours 12 Nd at 3.52–4.92 Å, 3 Mg at 3.56 Å
Mg ×3; neighbours 12 Nd at 3.49–3.56 Å
Volume 187.4 Å³ per formula unit, formation energy 0.000 eV/atom